# Mixtures of solids and their lowest-energy products at 0 K (computed)

2 FeCl2 + Pa -> 2 Fe + PaCl4
Formation energies (kJ/mol): FeCl2 -345.4; Pa 0.0; Fe 0.0; PaCl4 -1070.8.
ΔE = 2×(0.0) + 1×(-1070.8) − 2×(-345.4) − 1×(0.0) ≈ -380 ± 13 kJ/mol

15 Ag2Se + 10 Bi -> 24 Ag + Bi4Se3 + 6 AgBiSe2
Formation energies (kJ/mol): Ag2Se -41.4; Bi 0.0; Ag 0.0; Bi4Se3 -160.1; AgBiSe2 -100.3.
ΔE = 24×(0.0) + 1×(-160.1) + 6×(-100.3) − 15×(-41.4) − 10×(0.0) ≈ -141 ± 150 kJ/mol

ThCl4 + 2 Tm -> Th + 2 TmCl2
Formation energies (kcal/mol): ThCl4 -287.1; Tm 0.0; Th 0.0; TmCl2 -173.4.
ΔE = 1×(0.0) + 2×(-173.4) − 1×(-287.1) − 2×(0.0) ≈ -60 ± 3 kcal/mol

Be3N2 + Zn3N2: no products of lower energy found

2 Re2O7 + Os -> OsO2 + 4 ReO3
Formation energies (kcal/mol): Re2O7 -307.6; Os 0.0; OsO2 -68.1; ReO3 -145.3.
ΔE = 1×(-68.1) + 4×(-145.3) − 2×(-307.6) − 1×(0.0) ≈ -34 ± 9 kcal/mol

AuF3 + PdF4: no products of lower energy found

UO3 + RuO2: no products of lower energy found
RuBr3 + Au: no products of lower energy found
PmCl3 + Cu: no products of lower energy found
NaF + Ga: no products of lower energy found